Lowest-energy products of mixtures of solids, 0 K (computed)

GaF3 + Cd: no products of lower energy found
4 VF5 + Pt ⟶ PtF4 + 4 VF4   -29 ± 11 kcal/mol
TiF4 + BeF2: no products of lower energy found

GaF3 + 3 Cs ⟶ Ga + 3 CsF   -127 ± 3 kcal/mol
CeI3 + DyI3: no products of lower energy found
H2S + WS2: no products of lower energy found
CO2 + K2O ⟶ K2CO3   -90 ± 2 kcal/mol
WTe2 + 2 Pd ⟶ W + 2 PdTe   -25 ± 4 kcal/mol
NiS + HgS: no products of lower energy found
LiCl + Mn: no products of lower energy found
EuSe + SrSe: no products of lower energy found

GaF3 + CoF2: no products of lower energy found
TcCl4 + PrCl3: no products of lower energy found
MoS2 + La2S3: no products of lower energy found
CaBr2 + CsBr = CsCaBr3   -0.25 ± 0.04 eV
Sm2Se3 + Fe: no products of lower energy found
ThS2 + Tm2S3: no products of lower energy found
GaF3 + Mo: no products of lower energy found
5 PdBr2 + 7 Tl = Pd3Tl + 2 Tl3PdBr5   -8.40 ± 0.4 eV

Coordination of Ga by F alone, 131 crystal sites

6: share 97%. 3: share 2%. other: share 1%.

Lowest-energy products of mixtures of solids, 0 K

2 GaF3 + 3 Be -> 2 Ga + 3 BeF2   -835 ± 20 kJ/mol
Ac2S3 + 3 Tb -> 2 Ac + 3 TbS   -134 ± 70 kJ/mol

Solid-state reactions, energies at 0 K

GaF3 + NdCl3 ⟶ GaCl3 + NdF3
Formation energies (kJ/mol): GaF3 -1135; NdCl3 -1038; GaCl3 -522; NdF3 -1699.
ΔE = 1×(-522) + 1×(-1699) − 1×(-1135) − 1×(-1038) = -48 ± 6 kJ/mol

3 K2O + 2 GaI3 ⟶ 6 KI + Ga2O3
Formation energies (kJ/mol): K2O -350.1; GaI3 -224.8; KI -328.7; Ga2O3 -1098.8.
ΔE = 6×(-328.7) + 1×(-1098.8) − 3×(-350.1) − 2×(-224.8) ≈ -1571 ± 30 kJ/mol

Lowest-energy products of mixtures of solids, 0 K

GaF3 + EuF3: no products of lower energy found

YbBr3 + WBr4: no products of lower energy found

T2FeGa8 (P4/mmm), T = Tb, Dy, Ho, Er, Tm and Lu (±0.05 eV/atom)

compound,a (Å),c (Å),T–Ga distance (Å),formation energy from the elements (eV/atom)
Tb2FeGa8,4.204,11.016,2.97,-0.517
Dy2FeGa8,4.195,10.989,2.96,-0.518
Ho2FeGa8,4.187,10.963,2.95,-0.519
Er2FeGa8,4.177,10.938,2.94,-0.514
Tm2FeGa8,4.170,10.914,2.93,-0.503
Lu2FeGa8,4.152,10.898,2.93,-0.468

Mg6FeGa polymorphs (±7 meV/atom)

a) Amm2, 156.5 Å³ per formula unit, relative energy 6 meV/atom
   Mg: 8 Mg at 3.01–3.06 Å, 2 Fe at 3.03–3.07 Å, 2 Ga at 3.05 Å
   Mg: 8 Mg at 2.94–3.16 Å, 2 Fe at 2.97 Å, 2 Ga at 3.01 Å
   Mg: 10 Mg at 2.94–3.16 Å, 2 Fe at 2.95 Å
   Mg: 2 Ga at 2.97 Å, 10 Mg at 3.01–3.09 Å
   Ga: 10 Mg at 2.97–3.06 Å, 2 Fe at 3.05 Å
   Fe: 10 Mg at 2.95–3.07 Å, 2 Ga at 3.05 Å
b) Amm2, 156.1 Å³ per formula unit, relative energy 0 meV/atom
   Mg: 2 Fe at 2.98–3.10 Å, 8 Mg at 3.00–3.11 Å, 2 Ga at 3.00 Å
   Mg: 10 Mg at 3.00–3.05 Å, 2 Fe at 3.06 Å
   Mg: 2 Ga at 2.89–3.20 Å, 8 Mg at 2.94–3.19 Å, 2 Fe at 2.95 Å
   Mg: 10 Mg at 3.00–3.06 Å, 2 Ga at 3.06 Å
   Ga: 10 Mg at 2.89–3.20 Å, 2 Fe at 2.93 Å
   Fe: 2 Ga at 2.93 Å, 10 Mg at 2.95–3.10 Å

Crystal structure (±3 kJ/mol per atom)

Ga7Fe9O24
Space group P1 (No. 1), 40 atoms in the conventional cell
Cell: a = 5.072 Å, b = 8.699 Å, c = 9.353 Å, α = 89.98 °, β = 89.86 °, γ = 89.85 °
Ga ×1; neighbours 4 O at 1.82–1.86 Å
Ga ×1; neighbours 5 O at 1.87–2.06 Å
Ga ×1; neighbours 6 O at 1.90–2.02 Å
Ga ×1; neighbours 4 O at 1.82–1.85 Å
Ga ×1; neighbours 4 O at 1.82–1.86 Å
Ga ×1; neighbours 6 O at 1.89–2.02 Å
Ga ×1; neighbours 4 O at 1.82–1.85 Å
Fe ×1; neighbours 6 O at 1.89–2.31 Å
Fe ×1; neighbours 6 O at 1.90–2.07 Å
Fe ×1; neighbours 6 O at 1.89–2.33 Å
Fe ×1; neighbours 6 O at 1.88–2.36 Å
Fe ×1; neighbours 6 O at 1.89–2.25 Å
Fe ×1; neighbours 6 O at 1.90–2.33 Å
Fe ×1; neighbours 6 O at 1.90–2.05 Å
Fe ×1; neighbours 6 O at 1.90–2.30 Å
Fe ×1; neighbours 6 O at 1.87–2.30 Å
O ×1; neighbours 3 Fe at 1.90–1.92 Å
O ×1; neighbours 2 Ga at 1.84–2.01 Å, 2 Fe at 2.05–2.07 Å
O ×1; neighbours 2 Ga at 1.86–2.02 Å, 2 Fe at 2.03–2.10 Å
O ×1; neighbours 2 Ga at 1.82–1.84 Å, 1 Fe at 1.97 Å
O ×1; neighbours 2 Ga at 1.98–2.06 Å, 3 Fe at 2.07–2.33 Å
O ×1; neighbours 2 Fe at 1.89–1.93 Å, 1 Ga at 1.92 Å
O ×1; neighbours 2 Fe at 1.88–1.94 Å, 1 Ga at 1.92 Å
O ×1; neighbours 3 Fe at 2.01–2.25 Å, 1 Ga at 2.01 Å
O ×1; neighbours 2 Ga at 1.82–1.84 Å, 1 Fe at 1.97 Å
O ×1; neighbours 2 Ga at 1.85–2.00 Å, 2 Fe at 2.04–2.10 Å
O ×1; neighbours 2 Ga at 1.84–2.00 Å, 2 Fe at 2.06–2.08 Å
O ×1; neighbours 1 Ga at 1.90 Å, 2 Fe at 1.90–1.92 Å
O ×1; neighbours 3 Fe at 1.89–1.92 Å
O ×1; neighbours 1 Ga at 1.84 Å, 3 Fe at 2.03–2.07 Å
O ×1; neighbours 2 Ga at 1.86–2.02 Å, 2 Fe at 2.04–2.09 Å
O ×1; neighbours 2 Ga at 1.82–1.84 Å, 1 Fe at 1.97 Å
O ×1; neighbours 1 Ga at 1.98 Å, 4 Fe at 2.03–2.36 Å
O ×1; neighbours 3 Fe at 1.89–1.93 Å
O ×1; neighbours 3 Fe at 1.87–1.94 Å
O ×1; neighbours 4 Fe at 2.02–2.33 Å, 1 Ga at 2.02 Å
O ×1; neighbours 2 Ga at 1.82–1.84 Å, 1 Fe at 1.97 Å
O ×1; neighbours 2 Ga at 1.85–2.00 Å, 2 Fe at 2.05–2.09 Å
O ×1; neighbours 2 Ga at 1.84–2.02 Å, 2 Fe at 2.06 Å
O ×1; neighbours 2 Ga at 1.87 Å, 1 Fe at 1.92 Å
Volume 412.7 Å³ per formula unit, formation energy -7519 kJ/mol